## Nd3Ti polymorphs (calculated, from a machine-learned potential, ±3 kJ/mol)

1) Pm-3m, 113.5 Å³ per formula unit, relative energy 0.0 kJ/mol; a = 4.842 Å
   Nd (0.500, 0.000, 0.000): 14 Nd at 3.42–4.84 Å, 4 Ti at 3.42 Å
   Ti (0.500, 0.500, 0.500): 12 Nd at 3.42 Å
2) I4/mmm, 113.2 Å³ per formula unit, relative energy 0.5 kJ/mol; a = 4.852 Å, c = 9.618 Å
   Nd (0.000, 0.500, 0.250): 14 Nd at 3.42–4.85 Å, 4 Ti at 3.42 Å
   Nd (0.500, 0.500, 0.000): 12 Nd at 3.42–4.85 Å, 4 Ti at 3.43 Å
   Ti (0.500, 0.500, 0.500): 12 Nd at 3.42–3.43 Å